Relaxed crystal structure (computed, machine-learned potential, ±3 kJ/mol per atom)

### Co6O7F5
Space group Amm2 (No. 38), 36 atoms in the conventional cell
Cell: a = 8.589 Å, b = 6.017 Å, c = 6.837 Å
Co ×4 at 0.3412 0.5000 0.4930
Co ×2 at 0.0000 0.5000 0.4988
Co ×2 at 0.5000 0.5000 0.0366
Co ×4 at 0.1690 0.5000 0.9935
O ×2 at 0.5000 0.5000 0.3196
O ×8 at 0.6636 0.3061 0.0017
O ×4 at 0.0000 0.3038 0.9964
F ×4 at 0.1791 0.5000 0.3117
F ×2 at 0.5000 0.5000 0.6781
F ×4 at 0.1765 0.5000 0.6854
Volume 176.7 Å³ per formula unit, formation energy -2470 kJ/mol